Mixtures of solids and their lowest-energy products at 0 K (calculated, machine-learned potential)

Na2S + CeS2 ⟶ NaS + NaCeS2   -0.26 ± 0.14 eV
8 Tl2Te + 4 Gd2Te3 ⟶ GdTl9Te6 + 7 GdTlTe2   -1.85 ± 1.2 eV
BaCl2 + Co: no products of lower energy found
ThI4 + SmI3: no products of lower energy found
2 NaF + Sr ⟶ 2 Na + SrF2   -0.82 ± 0.1 eV
YBr3 + Ru: no products of lower energy found
5 IrBr3 + 3 Nb ⟶ 5 Ir + 3 NbBr5   -9.23 ± 0.5 eV
MgCl2 + AgCl: no products of lower energy found

Relaxed crystal structures (±0.03 eV/atom)

NaSO2
Space group P2/c (No. 13), 16 atoms in the conventional cell
Cell: a = 6.350 Å, b = 6.410 Å, c = 6.549 Å, β = 119.63 °
Na ×4 at 0.2638 0.1507 0.9772; neighbours 6 O at 2.32–2.94 Å
S ×4 at 0.1898 0.3497 0.4247; neighbours 2 O at 1.50 Å, 1 S at 2.36 Å
O ×4 at 0.1154 0.2493 0.5867; neighbours 1 S at 1.50 Å, 3 Na at 2.32–2.94 Å
O ×4 at 0.3165 0.1883 0.3551; neighbours 1 S at 1.51 Å, 3 Na at 2.34–2.40 Å
Volume 57.9 Å³ per formula unit, formation energy -1.602 eV/atom

Na2SO2
Space group P1 (No. 1), 20 atoms in the conventional cell
Cell: a = 5.986 Å, b = 7.769 Å, c = 8.410 Å, α = 109.47 °, β = 107.17 °, γ = 96.84 °
Na ×1 at 0.6549 0.3981 0.8430; neighbours 2 O at 2.20–2.51 Å
Na ×1 at 0.7508 0.2211 0.4169; neighbours 4 O at 2.31–2.34 Å
Na ×1 at 0.1460 0.6175 0.4569; neighbours 4 O at 2.24–2.48 Å
Na ×1 at 0.2581 0.1175 0.4122; neighbours 5 O at 2.22–2.61 Å
Na ×1 at 0.5475 0.8279 0.4049; neighbours 4 O at 2.19–2.36 Å
Na ×1 at 0.9517 0.0478 0.6844; neighbours 5 O at 2.24–2.99 Å
Na ×1 at 0.4905 0.9818 0.7803; neighbours 4 O at 2.29–2.69 Å
Na ×1 at 0.1260 0.8443 0.0041; neighbours 3 O at 2.26–2.36 Å
S ×1 at 0.3436 0.2935 0.1028; neighbours 2 O at 1.51 Å, 1 S at 2.14 Å
S ×1 at 0.9783 0.2545 0.0924; neighbours 1 O at 1.59 Å, 1 S at 2.14 Å
S ×1 at 0.8108 0.6177 0.6579; neighbours 2 O at 1.59–1.63 Å
S ×1 at 0.8836 0.7631 0.2116; neighbours 2 O at 1.60 Å
O ×1 at 0.4142 0.1351 0.1578; neighbours 1 S at 1.51 Å, 3 Na at 2.32–2.61 Å
O ×1 at 0.6039 0.1343 0.6152; neighbours 6 Na at 2.20–2.36 Å
O ×1 at 0.5870 0.7099 0.6214; neighbours 1 S at 1.59 Å, 4 Na at 2.26–2.99 Å
O ×1 at 0.3190 0.2431 0.9075; neighbours 1 S at 1.51 Å, 3 Na at 2.35–2.51 Å
O ×1 at 0.1631 0.7647 0.2478; neighbours 1 S at 1.61 Å, 4 Na at 2.19–2.53 Å
O ×1 at 0.0334 0.3049 0.3015; neighbours 1 S at 1.59 Å, 3 Na at 2.24–2.33 Å
O ×1 at 0.0502 0.7773 0.7075; neighbours 1 S at 1.63 Å, 4 Na at 2.26–2.69 Å
O ×1 at 0.8872 0.9458 0.3737; neighbours 1 S at 1.60 Å, 4 Na at 2.25–2.36 Å
Volume 85.5 Å³ per formula unit, formation energy -1.396 eV/atom

Na2SO5
Space group P1 (No. 1), 16 atoms in the conventional cell
Cell: a = 6.026 Å, b = 6.034 Å, c = 6.887 Å, α = 94.98 °, β = 97.02 °, γ = 116.17 °
Na ×1 at 0.1072 0.8164 0.3507; neighbours 6 O at 2.29–2.54 Å
Na ×1 at 0.8184 0.1108 0.8505; neighbours 6 O at 2.31–2.51 Å
Na ×1 at 0.4533 0.4138 0.6531; neighbours 6 O at 2.31–2.94 Å
Na ×1 at 0.4166 0.4557 0.1532; neighbours 6 O at 2.30–2.89 Å
S ×1 at 0.2025 0.8349 0.8618; neighbours 3 O at 1.48–1.62 Å
S ×1 at 0.8280 0.2019 0.3632; neighbours 3 O at 1.48–1.62 Å
O ×1 at 0.0709 0.1928 0.3752; neighbours 1 S at 1.48 Å, 3 Na at 2.37–2.73 Å
O ×1 at 0.2012 0.0809 0.8770; neighbours 1 S at 1.48 Å, 3 Na at 2.38–2.67 Å
O ×1 at 0.4636 0.9011 0.9990; neighbours 1 O at 1.49 Å, 1 S at 1.60 Å, 2 Na at 2.36–2.89 Å
O ×1 at 0.0429 0.4887 0.0625; neighbours 1 O at 1.48 Å, 3 Na at 2.32–2.54 Å
O ×1 at 0.4863 0.0437 0.5610; neighbours 1 O at 1.48 Å, 3 Na at 2.30–2.51 Å
O ×1 at 0.9059 0.4583 0.5042; neighbours 1 O at 1.49 Å, 1 S at 1.60 Å, 2 Na at 2.38–2.94 Å
O ×1 at 0.5613 0.7267 0.9300; neighbours 1 O at 1.49 Å, 3 Na at 2.30–2.37 Å
O ×1 at 0.0105 0.7065 0.0103; neighbours 1 O at 1.48 Å, 1 S at 1.62 Å, 1 Na at 2.31 Å
O ×1 at 0.6984 0.0038 0.5091; neighbours 1 O at 1.48 Å, 1 S at 1.62 Å, 1 Na at 2.32 Å
O ×1 at 0.7331 0.5642 0.4393; neighbours 1 O at 1.49 Å, 3 Na at 2.29–2.39 Å
Volume 110.1 Å³ per formula unit, formation energy -1.004 eV/atom

Solid-state reactions, energies at 0 K

2 Na2S + HfTe2 → 2 Na2Te + HfS2   -1.33 ± 0.3 eV
BeS + CaO → BeO + CaS   -2.00 ± 0.09 eV
2 Nd2Te3 + 3 ZrS2 → 2 Nd2S3 + 3 ZrTe2   -0.54 ± 0.6 eV